CaMn3O4 polymorphs (computed, from a machine-learned potential, ±5 kJ/mol)

1) P4/mmm, 92.3 Å³ per formula unit, relative energy 6.8 kJ/mol
   Ca: 6 O at 2.27–2.32 Å
   Mn: 6 O at 2.16–2.30 Å
   Mn: 6 O at 2.14–2.27 Å
   O: 5 Mn at 2.14–2.27 Å, 1 Ca at 2.32 Å
   O: 4 Ca at 2.27 Å, 2 Mn at 2.30 Å
   O: 6 Mn at 2.16–2.27 Å

2) Cmmm, 91.7 Å³ per formula unit, relative energy 0.0 kJ/mol
   Ca: 6 O at 2.30 Å
   Mn: 6 O at 2.25 Å
   Mn: 6 O at 2.21 Å
   O: 5 Mn at 2.21–2.26 Å, 1 Ca at 2.30 Å
   O: 4 Mn at 2.21–2.25 Å, 2 Ca at 2.30 Å

* * *

CaMn3O6 polymorphs (±7 meV/atom)

1) Cm, 110.0 Å³ per formula unit, relative energy 167 meV/atom
   Ca: 7 O at 2.15–2.67 Å
   Mn: 5 to 6 O at 1.87–2.25 Å
   O: 2 to 3 Mn at 1.87–2.25 Å, 0 to 2 Ca at 2.15–2.67 Å

2) P2_1/c, 107.3 Å³ per formula unit, relative energy 0 meV/atom
   Ca: 8 O at 2.24–2.56 Å
   Mn: 6 O at 1.84–2.39 Å, 0 to 1 Mn at 2.78–2.80 Å
   O: 3 Mn at 1.84–2.39 Å, 1 to 2 Ca at 2.24–2.56 Å

* * *

CaMn3V4O12 polymorphs (±13 kJ/mol)

1) P1, 203.0 Å³ per formula unit, relative energy 7.8 kJ/mol
   Ca: 12 O at 2.50–2.75 Å
   Mn: 6 O at 2.07–2.42 Å
   V: 6 O at 1.76–2.06 Å
   O: 2 V at 1.76–2.06 Å, 1 to 2 Mn at 2.07–2.42 Å, 1 Ca at 2.50–2.75 Å

2) Cm, 201.7 Å³ per formula unit, relative energy 0.0 kJ/mol
   Ca: 12 O at 2.53–2.72 Å
   Mn: 4 to 6 O at 1.92–2.38 Å
   V: 6 O at 1.82–2.04 Å
   O: 2 V at 1.82–2.04 Å, 1 to 2 Mn at 1.92–2.38 Å, 1 Ca at 2.53–2.72 Å

3) Im-3, 200.9 Å³ per formula unit, relative energy 16.8 kJ/mol
   Ca: 12 O at 2.61 Å
   Mn: 4 O at 2.06 Å
   V: 6 O at 1.93 Å
   O: 2 V at 1.93 Å, 1 Mn at 2.06 Å, 1 Ca at 2.61 Å